Relaxed crystal structures (calculated, ±0.03 eV per atom)

### Mo3Se
Space group Pm-3n (No. 223), 8 atoms in the conventional cell
Cell: a = 4.948 Å
Mo ×6 at 0.2500 0.0000 0.5000; neighbours 2 Mo at 2.47 Å, 4 Se at 2.77 Å
Se ×2 at 0.0000 0.0000 0.0000; neighbours 12 Mo at 2.77 Å
Volume 60.6 Å³ per formula unit, formation energy 1.14 eV per formula unit

### Mo3Se4
Space group R-3 (No. 148), 42 atoms in the conventional cell
Cell: a = 9.505 Å, c = 11.155 Å
Mo ×18 at 0.4956 0.1807 0.7270; neighbours 5 Se at 2.53–2.59 Å, 4 Mo at 2.68–2.83 Å
Se ×6 at 0.6667 0.3333 0.5463; neighbours 3 Mo at 2.54 Å
Se ×18 at 0.6289 0.0047 0.7518; neighbours 4 Mo at 2.53–2.59 Å
Volume 145.5 Å³ per formula unit, formation energy -3.99 eV per formula unit

---

Relaxed crystal structures (±3 kJ/mol per atom)

MoSe2
Space group P6_3/mmc (No. 194), 6 atoms in the conventional cell
Cell: a = 3.279 Å, c = 13.011 Å
Mo ×2 at 0.0000 0.0000 0.2500; neighbours 6 Se at 2.52 Å
Se ×4 at 0.3333 0.6667 0.3779; neighbours 3 Mo at 2.52 Å
Volume 60.6 Å³ per formula unit, formation energy -220 kJ/mol

---

SnMo6Se8
Space group R-3 (No. 148), 45 atoms in the conventional cell
Cell: a = 9.426 Å, c = 11.891 Å
Sn ×3 at 0.3333 0.6667 0.6667; neighbours 8 Se at 2.86–3.12 Å
Mo ×18 at 0.3165 0.4950 0.2611; neighbours 5 Se at 2.50–2.71 Å, 4 Mo at 2.68–2.73 Å
Se ×6 at 0.3333 0.6667 0.4265; neighbours 3 Mo at 2.50 Å, 1 Sn at 2.86 Å
Se ×18 at 0.3735 0.0032 0.2494; neighbours 4 Mo at 2.56–2.71 Å, 1 Sn at 3.12 Å
Volume 305.0 Å³ per formula unit, formation energy -815 kJ/mol

---

Ta4MoSe10
Space group Cm (No. 8), 30 atoms in the conventional cell
Cell: a = 18.739 Å, b = 3.404 Å, c = 10.134 Å, β = 98.13 °
Ta ×2 at 0.8668 0.0000 0.2717; neighbours 6 Se at 2.57–2.60 Å
Ta ×2 at 0.6649 0.0000 0.6770; neighbours 6 Se at 2.56–2.61 Å
Ta ×2 at 0.9736 0.5000 0.0590; neighbours 6 Se at 2.52–2.61 Å
Ta ×2 at 0.7695 0.5000 0.4668; neighbours 6 Se at 2.58–2.59 Å
Mo ×2 at 0.5676 0.5000 0.8711; neighbours 6 Se at 2.55 Å
Se ×2 at 0.6078 0.0000 0.0557; neighbours 1 Ta at 2.52 Å, 2 Mo at 2.56 Å
Se ×2 at 0.9063 0.5000 0.4585; neighbours 3 Ta at 2.58 Å
Se ×2 at 0.5041 0.5000 0.2537; neighbours 3 Ta at 2.60 Å
Se ×2 at 0.7035 0.5000 0.8627; neighbours 1 Mo at 2.56 Å, 2 Ta at 2.56 Å
Se ×2 at 0.8024 0.0000 0.6590; neighbours 3 Ta at 2.59–2.61 Å
Se ×2 at 0.7643 0.5000 0.2113; neighbours 3 Ta at 2.57 Å
Se ×2 at 0.5631 0.5000 0.6180; neighbours 1 Mo at 2.55 Å, 2 Ta at 2.56 Å
Se ×2 at 0.8677 0.0000 0.0154; neighbours 3 Ta at 2.60 Å
Se ×2 at 0.6647 0.0000 0.4195; neighbours 3 Ta at 2.59–2.61 Å
Se ×2 at 0.9663 0.5000 0.8090; neighbours 1 Ta at 2.52 Å, 2 Mo at 2.56 Å
Volume 319.9 Å³ per formula unit, formation energy -1313 kJ/mol

---

Ta4MoSe10
Space group R3m (No. 160), 45 atoms in the conventional cell
Cell: a = 3.403 Å, c = 95.432 Å
Ta ×3 at 0.3333 0.6667 0.0664; neighbours 6 Se at 2.58 Å
Ta ×3 at 0.6667 0.3333 0.1332; neighbours 6 Se at 2.58 Å
Ta ×3 at 0.0000 0.0000 0.2000; neighbours 6 Se at 2.58 Å
Ta ×3 at 0.3333 0.6667 0.2667; neighbours 6 Se at 2.58 Å
Mo ×3 at 0.0000 0.0000 0.0000; neighbours 6 Se at 2.55 Å
Se ×3 at 0.6667 0.3333 0.2175; neighbours 3 Ta at 2.58 Å
Se ×3 at 0.0000 0.0000 0.2843; neighbours 3 Ta at 2.58 Å
Se ×3 at 0.6667 0.3333 0.0170; neighbours 3 Mo at 2.55 Å
Se ×3 at 0.0000 0.0000 0.0840; neighbours 3 Ta at 2.58 Å
Se ×3 at 0.3333 0.6667 0.1508; neighbours 3 Ta at 2.58 Å
Se ×3 at 0.0000 0.0000 0.0489; neighbours 3 Ta at 2.58 Å
Se ×3 at 0.3333 0.6667 0.1157; neighbours 3 Ta at 2.58 Å
Se ×3 at 0.6667 0.3333 0.1824; neighbours 3 Ta at 2.58 Å
Se ×3 at 0.0000 0.0000 0.2492; neighbours 3 Ta at 2.58 Å
Se ×3 at 0.3333 0.6667 0.3163; neighbours 3 Mo at 2.55 Å
Volume 319.1 Å³ per formula unit, formation energy -1300 kJ/mol